Relaxed crystal structure (computed, machine-learned potential, ±0.03 eV per atom)

### LiV6O7F5
Space group P1 (No. 1), 19 atoms in the conventional cell
Cell: a = 5.525 Å, b = 5.608 Å, c = 7.445 Å, α = 69.56 °, β = 70.44 °, γ = 70.76 °
Li ×1 at 0.6370 0.1477 0.3635; neighbours 3 F at 1.82–2.32 Å, 3 O at 1.95–2.13 Å
V ×1 at 0.2855 0.3258 0.1515; neighbours 4 O at 1.87–1.98 Å, 2 F at 2.14–2.34 Å
V ×1 at 0.6629 0.6666 0.3192; neighbours 3 O at 1.91–1.98 Å, 3 F at 2.03–2.11 Å
V ×1 at 0.0196 0.9874 0.5112; neighbours 4 O at 1.92–1.99 Å, 2 F at 2.00–2.14 Å
V ×1 at 0.3294 0.3336 0.6899; neighbours 3 O at 1.88–1.94 Å, 3 F at 2.03–2.15 Å
V ×1 at 0.6745 0.6887 0.8407; neighbours 4 O at 1.94–2.02 Å, 2 F at 2.15–2.18 Å
V ×1 at 0.0192 0.9660 0.0001; neighbours 3 O at 1.87–1.95 Å, 3 F at 2.00–2.09 Å
O ×1 at 0.7551 0.7823 0.0375; neighbours 3 V at 1.91–1.95 Å
O ×1 at 0.9267 0.3433 0.3310; neighbours 3 V at 1.91–1.99 Å, 1 Li at 2.13 Å
O ×1 at 0.3825 0.9908 0.3456; neighbours 1 Li at 1.95 Å, 3 V at 1.97–1.98 Å
O ×1 at 0.0343 0.6366 0.6782; neighbours 3 V at 1.92–1.94 Å
O ×1 at 0.6343 0.0447 0.6440; neighbours 3 V at 1.94–2.02 Å, 1 Li at 1.96 Å
O ×1 at 0.2271 0.2067 0.9675; neighbours 3 V at 1.87–1.95 Å
O ×1 at 0.3087 0.6766 0.9918; neighbours 3 V at 1.87–1.97 Å
F ×1 at 0.3959 0.4580 0.3732; neighbours 1 Li at 1.82 Å, 3 V at 2.03–2.34 Å
F ×1 at 0.9238 0.8697 0.3035; neighbours 1 Li at 1.88 Å, 3 V at 2.05–2.14 Å
F ×1 at 0.0897 0.1117 0.7059; neighbours 3 V at 2.00–2.05 Å
F ×1 at 0.5770 0.5650 0.6314; neighbours 3 V at 2.03–2.18 Å
F ×1 at 0.7002 0.2908 0.0226; neighbours 3 V at 2.09–2.15 Å, 1 Li at 2.32 Å
Volume 197.7 Å³ per formula unit, formation energy -51.52 eV per formula unit